## Crystal structures (calculated, ±0.05 eV/atom)

Mg3Sn
Space group Pm-3m (No. 221), 4 atoms in the conventional cell
Cell: a = 4.443 Å
Mg ×3 at 0.0000 0.0000 0.5000; neighbours 4 Sn at 3.14 Å, 8 Mg at 3.14 Å
Sn ×1 at 0.5000 0.5000 0.5000; neighbours 12 Mg at 3.14 Å
Volume 87.7 Å³ per formula unit, formation energy -0.164 eV/atom
Same arrangement of atoms: NaHo3, LiSb3, Sr3Cu, Pu3Pb

---

MgSn5
Space group P-6m2 (No. 187), 6 atoms in the conventional cell
Cell: a = 3.322 Å, c = 15.918 Å
Mg ×1 at 0.6667 0.3333 0.5000; neighbours 6 Sn at 3.12 Å, 6 Mg at 3.32 Å
Sn ×2 at 0.3333 0.6667 0.3455; neighbours 3 Mg at 3.12 Å, 9 Sn at 3.32–3.36 Å
Sn ×2 at 0.6667 0.3333 0.1720; neighbours 12 Sn at 3.32–3.36 Å
Sn ×1 at 0.3333 0.6667 0.0000; neighbours 12 Sn at 3.32–3.34 Å
Volume 152.1 Å³ per formula unit, formation energy 0.037 eV/atom

---

MgSn3
Space group Imm2 (No. 44), 8 atoms in the conventional cell
Cell: a = 3.402 Å, b = 11.299 Å, c = 5.255 Å
Mg ×2 at 0.5000 0.5000 0.2077; neighbours 10 Sn at 3.08–3.41 Å, 2 Mg at 3.40 Å
Sn ×2 at 0.5000 0.0000 0.1973; neighbours 4 Sn at 3.01–3.40 Å, 4 Mg at 3.08–3.18 Å
Sn ×4 at 0.0000 0.7354 0.9645; neighbours 7 Sn at 3.01–3.40 Å, 3 Mg at 3.28–3.41 Å
Volume 101.0 Å³ per formula unit, formation energy -0.004 eV/atom